Crystal structure (computed, from a machine-learned potential, ±5 kJ/mol per atom)

### Pt3Sb
Space group I4/mmm (No. 139), 16 atoms in the conventional cell
Cell: a = 3.939 Å, c = 16.800 Å
Sb ×4 at 0.0000 0.0000 0.8656; neighbours 12 Pt at 2.77–3.00 Å
Pt ×4 at 0.5000 0.0000 0.0000; neighbours 8 Pt at 2.77–2.79 Å, 4 Sb at 3.00 Å
Pt ×4 at 0.5000 0.0000 0.7500; neighbours 4 Sb at 2.77 Å, 8 Pt at 2.79–2.99 Å
Pt ×4 at 0.0000 0.0000 0.6157; neighbours 8 Pt at 2.77–2.99 Å, 4 Sb at 2.80 Å
Volume 65.2 Å³ per formula unit, formation energy −66 kJ/mol

---

Crystal structure (±1.2 kcal/mol per atom)

MgCd2
Space group Cmcm (No. 63), 12 atoms in the conventional cell
Cell: a = 3.145 Å, b = 15.765 Å, c = 5.024 Å
Mg ×4; neighbours 8 Cd at 3.01–3.06 Å, 4 Mg at 3.13–3.14 Å
Cd ×4; neighbours 6 Mg at 3.06 Å, 6 Cd at 3.09–3.14 Å
Cd ×4; neighbours 2 Mg at 3.01 Å, 10 Cd at 3.09–3.14 Å
Volume 62.3 Å³ per formula unit, formation energy -4 kcal/mol